## Relaxed crystal structures (calculated, ±3 kJ/mol per atom)

### PbTiO3
Space group R-3 (No. 148), 30 atoms in the conventional cell
Cell: a = 5.143 Å, c = 20.080 Å
Ti ×6 at 0.0000 0.0000 0.1680
Pb ×6 at 0.3333 0.6667 0.0559
O ×18 at 0.9641 0.6667 0.1133
Volume 76.7 Å³ per formula unit, formation energy −1176 kJ/mol

---

### Pb5ZrTi4O15
Space group Cmm2 (No. 35), 50 atoms in the conventional cell
Cell: a = 5.543 Å, b = 27.730 Å, c = 4.226 Å
Zr ×2 at 0.0000 0.0000 0.5451
Ti ×4 at 0.0000 0.3975 0.5353
Ti ×4 at 0.0000 0.2009 0.5373
Pb ×4 at 0.5000 0.3974 0.9864
Pb ×2 at 0.0000 0.5000 0.9834
Pb ×4 at 0.5000 0.2005 0.9881
O ×8 at 0.2517 0.3485 0.6293
O ×4 at 0.7500 0.2500 0.6269
O ×8 at 0.7598 0.4471 0.6244
O ×4 at 0.5000 0.2996 0.1239
O ×4 at 0.5000 0.1031 0.1220
O ×2 at 0.5000 0.5000 0.0787
Volume 324.8 Å³ per formula unit, formation energy −6057 kJ/mol

---

### Pb5Zr2Ti3O15
Space group Pmm2 (No. 25), 25 atoms in the conventional cell
Cell: a = 3.989 Å, b = 19.755 Å, c = 4.249 Å
Zr ×2 at 0.0000 0.6048 0.5286
Ti ×2 at 0.0000 0.8065 0.5206
Ti ×1 at 0.0000 0.0000 0.5215
Pb ×1 at 0.5000 0.5000 0.9655
Pb ×2 at 0.5000 0.7092 0.9657
Pb ×2 at 0.5000 0.9033 0.9680
O ×2 at 0.0000 0.6038 0.0674
O ×2 at 0.0000 0.8062 0.1104
O ×1 at 0.0000 0.0000 0.1121
O ×2 at 0.5000 0.6051 0.6206
O ×2 at 0.5000 0.8063 0.6097
O ×1 at 0.5000 0.0000 0.6089
O ×1 at 0.0000 0.5000 0.6034
O ×2 at 0.0000 0.7106 0.6142
O ×2 at 0.0000 0.9034 0.6198
Volume 334.9 Å³ per formula unit, formation energy −6134 kJ/mol

---

## Relaxed crystal structure

Pb2ZrTiO6
Space group P4mm (No. 99), 10 atoms in the conventional cell
Cell: a = 5.640 Å, c = 4.244 Å
Zr ×1 at 0.0000 0.0000 0.5548; neighbours 6 O at 1.97–2.27 Å
Ti ×1 at 0.5000 0.5000 0.5422; neighbours 6 O at 1.74–2.50 Å
Pb ×2 at 0.0000 0.5000 0.9893; neighbours 8 O at 2.50–2.88 Å
O ×4 at 0.2582 0.7418 0.6353; neighbours 1 Ti at 1.97 Å, 1 Zr at 2.09 Å, 2 Pb at 2.50 Å
O ×1 at 0.5000 0.5000 0.1320; neighbours 2 Ti at 1.74–2.50 Å, 4 Pb at 2.88 Å
O ×1 at 0.0000 0.0000 0.0902; neighbours 2 Zr at 1.97–2.27 Å, 4 Pb at 2.85 Å
Volume 135.0 Å³ per formula unit, formation energy -2484 kJ/mol